# Relaxed crystal structures (calculated, machine-learned potential, ±0.04 eV/atom)

Li3NiLaO4
Space group I4_1/a (No. 88), 144 atoms in the conventional cell
Cell: a = 11.182 Å, c = 12.686 Å
Li ×16; neighbours 4 O at 1.93–1.99 Å
Li ×16; neighbours 4 O at 1.93–2.04 Å
Li ×16; neighbours 4 O at 1.96–2.05 Å
La ×16; neighbours 8 O at 2.48–2.62 Å
Ni ×16; neighbours 4 O at 1.90–2.01 Å
O ×16; neighbours 1 Ni at 1.90 Å, 3 Li at 1.96–1.99 Å, 2 La at 2.59–2.62 Å
O ×16; neighbours 3 Li at 1.96–2.01 Å, 1 Ni at 2.01 Å, 2 La at 2.52–2.57 Å
O ×16; neighbours 3 Li at 1.93–2.05 Å, 1 Ni at 1.98 Å, 2 La at 2.50–2.55 Å
O ×16; neighbours 3 Li at 1.93–2.04 Å, 1 Ni at 1.98 Å, 2 La at 2.48–2.57 Å
Volume 99.1 Å³ per formula unit, formation energy -2.260 eV/atom

Rb2PaF7
Space group C2/c (No. 15), 40 atoms in the conventional cell
Cell: a = 14.039 Å, b = 6.905 Å, c = 8.108 Å, β = 124.88 °
Rb ×8; neighbours 10 F at 2.77–3.35 Å
Pa ×4; neighbours 9 F at 2.15–2.47 Å
F ×8; neighbours 1 Pa at 2.15 Å, 3 Rb at 2.79–2.89 Å
F ×4; neighbours 1 Pa at 2.20 Å, 4 Rb at 2.77–3.35 Å
F ×8; neighbours 1 Pa at 2.17 Å, 3 Rb at 2.89–3.03 Å
F ×8; neighbours 2 Pa at 2.27–2.47 Å, 2 Rb at 2.80–3.12 Å
Volume 161.2 Å³ per formula unit, formation energy -3.725 eV/atom

MgNiMn4O8
Space group P-1 (No. 2), 14 atoms in the conventional cell
Cell: a = 5.700 Å, b = 5.936 Å, c = 5.955 Å, α = 118.85 °, β = 91.10 °, γ = 117.95 °
Mg ×1; neighbours 6 O at 2.09–2.17 Å
Mn ×1; neighbours 6 O at 2.13–2.18 Å
Mn ×1; neighbours 6 O at 1.92–2.24 Å
Mn ×1; neighbours 6 O at 1.90–1.91 Å
Mn ×1; neighbours 6 O at 1.90–2.19 Å
Ni ×1; neighbours 6 O at 2.04–2.20 Å
O ×2; neighbours 2 Mn at 1.91–1.94 Å, 1 Ni at 2.04 Å, 1 Mg at 2.09 Å
O ×2; neighbours 3 Mn at 1.90–2.24 Å, 1 Ni at 2.08 Å, 1 Mg at 2.09 Å
O ×2; neighbours 3 Mn at 1.91–2.18 Å, 1 Mg at 2.17 Å, 1 Ni at 2.20 Å
O ×2; neighbours 4 Mn at 1.90–2.19 Å
Volume 147.9 Å³ per formula unit, formation energy -2.015 eV/atom

Fe3O4
Space group Cmcm (No. 63), 28 atoms in the conventional cell
Cell: a = 2.861 Å, b = 9.564 Å, c = 9.801 Å
Fe ×4; neighbours 6 O at 2.07–2.18 Å
Fe ×8; neighbours 6 O at 1.95–2.09 Å
O ×4; neighbours 4 Fe at 2.03 Å
O ×4; neighbours 4 Fe at 1.95–2.07 Å
O ×8; neighbours 5 Fe at 2.02–2.18 Å
Volume 67.0 Å³ per formula unit, formation energy -1.588 eV/atom